Crystal structure (calculated, from a machine-learned potential, ±0.03 eV per atom)

CuHgSBr
Space group Pmma (No. 51), 16 atoms in the conventional cell
Cell: a = 9.956 Å, b = 4.126 Å, c = 9.175 Å
Cu ×4 at 0.0781 0.0000 0.2086; neighbours 2 S at 2.27 Å, 2 Br at 2.44–2.80 Å
Hg ×2 at 0.2500 0.5000 0.7774; neighbours 2 S at 2.37 Å, 2 Br at 3.03 Å
Hg ×2 at 0.5000 0.5000 0.5000; neighbours 2 S at 2.36 Å, 4 Br at 3.26 Å
S ×4 at 0.9875 0.5000 0.2427; neighbours 2 Cu at 2.27 Å, 2 Hg at 2.36 Å
Br ×2 at 0.7500 0.0000 0.5495; neighbours 2 Cu at 2.80 Å, 4 Hg at 3.26 Å
Br ×2 at 0.7500 0.0000 0.9812; neighbours 2 Cu at 2.44 Å, 2 Hg at 3.03 Å
Volume 94.2 Å³ per formula unit, formation energy −1.71 eV per formula unit

* * *

Crystal structure (±3 kJ/mol per atom)

Co5Se4Cl2O12
Space group P-1 (No. 2), 23 atoms in the conventional cell
Cell: a = 6.478 Å, b = 7.683 Å, c = 7.730 Å, α = 65.93 °, β = 72.89 °, γ = 81.21 °
Co ×1 at 0.0000 0.0000 0.0000; neighbours 4 O at 2.00–2.08 Å, 2 Cl at 2.53 Å
Co ×2 at 0.1199 0.6982 0.4238; neighbours 5 O at 2.01–2.14 Å
Co ×2 at 0.6801 0.1305 0.3418; neighbours 5 O at 2.04–2.13 Å, 1 Cl at 2.53 Å
Se ×2 at 0.6551 0.6917 0.3218; neighbours 3 O at 1.69 Å
Se ×2 at 0.7880 0.8296 0.7802; neighbours 3 O at 1.68–1.71 Å
Cl ×2 at 0.1799 0.6787 0.0210; neighbours 2 Co at 2.53 Å
O ×2 at 0.5812 0.3023 0.5115; neighbours 1 Se at 1.69 Å, 2 Co at 2.13 Å
O ×2 at 0.8307 0.0371 0.7954; neighbours 1 Se at 1.71 Å, 2 Co at 2.04–2.08 Å
O ×2 at 0.9645 0.2011 0.3610; neighbours 1 Se at 1.70 Å, 2 Co at 2.01–2.06 Å
O ×2 at 0.8284 0.5889 0.4676; neighbours 1 Se at 1.70 Å, 2 Co at 2.03–2.06 Å
O ×2 at 0.2642 0.0803 0.7765; neighbours 1 Se at 1.70 Å, 2 Co at 2.00–2.10 Å
O ×2 at 0.3595 0.0996 0.3850; neighbours 1 Se at 1.68 Å, 2 Co at 2.04–2.10 Å
Volume 335.5 Å³ per formula unit, formation energy -2507 kJ/mol